## Crystal structures of KNaMg14 (calculated, ±2 kcal/mol)

1) Amm2, 399.3 Å³ per formula unit, energy above the lowest 0.0 kcal/mol; a = 10.730 Å, b = 6.398 Å, c = 11.631 Å
   K: 2 Na at 3.20 Å, 10 Mg at 3.32–3.46 Å
   Na: 2 K at 3.20 Å, 10 Mg at 3.29–3.44 Å
   Mg: 8 to 12 Mg at 3.12–3.44 Å, 0 to 2 Na at 3.29–3.44 Å, 0 to 2 K at 3.32–3.46 Å

2) P-6m2, 400.6 Å³ per formula unit, energy above the lowest 4.8 kcal/mol; a = 6.623 Å, c = 10.545 Å
   K: 12 Mg at 3.31–3.36 Å
   Na: 12 Mg at 3.23–3.31 Å
   Mg: 10 to 12 Mg at 3.17–3.43 Å, 0 to 2 K at 3.31–3.36 Å, 0 to 2 Na at 3.23–3.31 Å

---

## Crystal structures of KNaMg14O15 (±7 meV/atom)

a) Pmm2, 319.4 Å³ per formula unit, energy above the lowest 17 meV/atom
   K: 6 O at 2.19–2.45 Å
   Na: 5 O at 2.16–2.19 Å
   Mg: 4 to 6 O at 1.91–2.40 Å
   O: 4 to 6 Mg at 1.91–2.40 Å, 0 to 2 K at 2.19–2.45 Å, 0 to 2 Na at 2.16–2.19 Å
b) Pmm2, 312.5 Å³ per formula unit, energy above the lowest 0 meV/atom
   K: 9 O at 2.23–3.33 Å
   Na: 6 O at 2.13–2.39 Å
   Mg: 4 to 6 O at 1.89–2.33 Å
   O: 4 to 6 Mg at 1.89–2.33 Å, 0 to 2 Na at 2.13–2.39 Å, 0 to 2 K at 2.23–3.33 Å
c) Pmm2, 312.4 Å³ per formula unit, energy above the lowest 31 meV/atom
   K: 9 O at 2.24–3.30 Å
   Na: 6 O at 2.11–2.31 Å
   Mg: 4 to 6 O at 1.88–2.40 Å
   O: 4 to 6 Mg at 1.88–2.40 Å, 0 to 2 Na at 2.11–2.31 Å, 0 to 2 K at 2.24–3.30 Å

---

## Crystal structures of KNaMg6 (±5 kJ/mol)

a) Amm2, 223.5 Å³ per formula unit, relative energy 0.0 kJ/mol; a = 5.296 Å, b = 6.421 Å, c = 13.145 Å
   K (0.000, 0.000, 0.184): 2 Na at 3.22 Å, 10 Mg at 3.46–3.75 Å
   Na (0.000, 0.500, 0.169): 2 K at 3.22 Å, 10 Mg at 3.40–3.72 Å
   Mg (0.000, 0.254, 0.425): 8 Mg at 3.16–3.32 Å, 2 K at 3.57–3.75 Å, 2 Na at 3.60–3.72 Å
   Mg (0.500, 0.749, 0.056): 6 Mg at 3.11–3.37 Å, 2 Na at 3.43 Å, 2 K at 3.53 Å
   Mg (0.500, 0.000, 0.353): 8 Mg at 3.11–3.25 Å, 2 K at 3.46 Å
   Mg (0.500, 0.500, 0.331): 8 Mg at 3.22–3.37 Å, 2 Na at 3.40 Å

b) Amm2, 221.3 Å³ per formula unit, relative energy 5.9 kJ/mol; a = 5.328 Å, b = 6.944 Å, c = 11.963 Å
   K (0.000, 0.500, 0.318): 2 Na at 3.27 Å, 10 Mg at 3.45–3.50 Å
   Na (0.500, 0.500, 0.160): 10 Mg at 3.22–3.70 Å, 2 K at 3.27 Å
   Mg (0.000, 0.230, 0.074): 6 Mg at 3.19–3.33 Å, 2 Na at 3.42 Å, 2 K at 3.45–3.47 Å
   Mg (0.000, 0.500, 0.844): 8 Mg at 3.28–3.35 Å, 2 K at 3.49 Å
   Mg (0.500, 0.267, 0.928): 7 Mg at 3.20–3.48 Å, 2 Na at 3.22–3.70 Å, 2 K at 3.50 Å
   Mg (0.500, 0.500, 0.674): 10 Mg at 3.33–3.48 Å, 2 Na at 3.48 Å

---

## Crystal structures of KNaSe (±1.9 kJ/mol)

1) Pnma, 81.9 Å³ per formula unit, energy above the lowest 0.0 kJ/mol; a = 7.993 Å, b = 4.767 Å, c = 8.594 Å
   K (0.012, 0.750, 0.685): 6 Se at 3.29–4.06 Å
   Na (0.647, 0.750, 0.425): 4 Se at 2.90–2.95 Å
   Se (0.279, 0.750, 0.395): 4 Na at 2.90–2.95 Å, 6 K at 3.29–4.06 Å
2) F-43m, 81.7 Å³ per formula unit, energy above the lowest 53.9 kJ/mol; a = 6.887 Å
   K (0.750, 0.750, 0.750): 6 Se at 3.44 Å
   Na (0.000, 0.500, 0.500): 4 Se at 2.98 Å
   Se (0.250, 0.750, 0.750): 4 Na at 2.98 Å, 6 K at 3.44 Å

---

## Crystal structures of KNb3F9 (±7 meV/atom)

a) C2/c, 194.4 Å³ per formula unit, energy above the lowest 100 meV/atom
   K: 10 F at 2.78–3.19 Å
   Nb: 6 F at 2.04–2.21 Å
   F: 2 Nb at 2.04–2.21 Å, 0 to 2 K at 2.78–3.19 Å

b) P1, 170.0 Å³ per formula unit, energy above the lowest 0 meV/atom
   K: 9 to 13 F at 2.45–3.41 Å
   Nb: 6 F at 2.00–2.24 Å, 1 to 2 Nb at 2.72–2.90 Å
   F: 2 Nb at 2.00–2.24 Å, 0 to 2 K at 2.45–3.41 Å

---

## Crystal structures of KNbCl6 (±1.2 kcal/mol)

A) I-4, 230.2 Å³ per formula unit, relative energy 3.5 kcal/mol
   K: 12 Cl at 3.43–3.45 Å
   Nb: 6 Cl at 2.35 Å
   Cl: 1 Nb at 2.35 Å, 2 K at 3.43–3.45 Å

B) F-43m, 229.5 Å³ per formula unit, relative energy 3.5 kcal/mol
   K: 12 Cl at 3.44 Å
   Nb: 6 Cl at 2.35 Å
   Cl: 1 Nb at 2.35 Å, 2 K at 3.44 Å

C) P2_1/c, 209.7 Å³ per formula unit, relative energy 0.0 kcal/mol
   K: 11 to 12 Cl at 3.14–3.98 Å
   Nb: 6 Cl at 2.25–2.52 Å
   Cl: 1 Nb at 2.25–2.52 Å, 0 to 4 K at 3.14–3.98 Å